## Relaxed crystal structures (calculated, ±0.03 eV per atom)

### MgCo5NiO12
Space group Cm (No. 8), 38 atoms in the conventional cell
Cell: a = 4.828 Å, b = 8.364 Å, c = 9.302 Å, β = 99.73 °
Mg ×2; neighbours 6 O at 2.09–2.13 Å
Co ×4; neighbours 6 O at 1.84–1.94 Å
Co ×4; neighbours 6 O at 1.84–1.91 Å
Co ×2; neighbours 6 O at 1.84–1.94 Å
Ni ×2; neighbours 6 O at 1.86–1.88 Å
O ×4; neighbours 1 Ni at 1.88 Å, 2 Co at 1.91 Å, 1 Mg at 2.13 Å
O ×4; neighbours 2 Co at 1.84 Å, 1 Ni at 1.87 Å
O ×4; neighbours 3 Co at 1.89–1.94 Å, 1 Mg at 2.09 Å
O ×4; neighbours 3 Co at 1.84 Å
O ×2; neighbours 3 Co at 1.85 Å
O ×2; neighbours 1 Ni at 1.88 Å, 2 Co at 1.91 Å, 1 Mg at 2.12 Å
O ×2; neighbours 2 Co at 1.85 Å, 1 Ni at 1.86 Å
O ×2; neighbours 3 Co at 1.89–1.94 Å, 1 Mg at 2.09 Å
Volume 185.1 Å³ per formula unit, formation energy -23.45 eV per formula unit

---

### MgCo4NiO8
Space group P-1 (No. 2), 14 atoms in the conventional cell
Cell: a = 5.648 Å, b = 5.687 Å, c = 5.800 Å, α = 118.35 °, β = 91.12 °, γ = 119.20 °
Mg ×1; neighbours 6 O at 2.09–2.17 Å
Co ×1; neighbours 6 O at 2.03–2.08 Å
Co ×1; neighbours 6 O at 2.00–2.07 Å
Co ×1; neighbours 6 O at 1.94–1.96 Å
Co ×1; neighbours 6 O at 1.90 Å
Ni ×1; neighbours 6 O at 1.87–1.90 Å
O ×2; neighbours 1 Ni at 1.90 Å, 2 Co at 1.91–1.94 Å, 1 Mg at 2.09 Å
O ×2; neighbours 1 Ni at 1.88 Å, 3 Co at 1.90–2.03 Å
O ×2; neighbours 1 Ni at 1.87 Å, 3 Co at 1.96–2.08 Å, 1 Mg at 2.14 Å
O ×2; neighbours 4 Co at 1.90–2.06 Å, 1 Mg at 2.17 Å
Volume 135.3 Å³ per formula unit, formation energy -19.82 eV per formula unit

---

### MgCo5NiO12
Space group Cm (No. 8), 38 atoms in the conventional cell
Cell: a = 4.827 Å, b = 8.362 Å, c = 9.299 Å, β = 99.88 °
Mg ×2; neighbours 6 O at 2.10 Å
Co ×4; neighbours 6 O at 1.85–1.91 Å
Co ×4; neighbours 6 O at 1.84–1.94 Å
Co ×2; neighbours 6 O at 1.84–1.91 Å
Ni ×2; neighbours 6 O at 1.86–1.92 Å
O ×4; neighbours 2 Co at 1.84 Å, 1 Ni at 1.86 Å
O ×4; neighbours 1 Ni at 1.88 Å, 2 Co at 1.89–1.94 Å, 1 Mg at 2.10 Å
O ×4; neighbours 3 Co at 1.84 Å
O ×4; neighbours 3 Co at 1.91 Å, 1 Mg at 2.11 Å
O ×2; neighbours 3 Co at 1.90 Å, 1 Mg at 2.11 Å
O ×2; neighbours 2 Co at 1.86 Å, 1 Ni at 1.87 Å
O ×2; neighbours 2 Co at 1.89 Å, 1 Ni at 1.92 Å, 1 Mg at 2.10 Å
O ×2; neighbours 3 Co at 1.84 Å
Volume 184.9 Å³ per formula unit, formation energy -23.41 eV per formula unit

---

### MgCo4Ni2O8
Space group P-1 (No. 2), 15 atoms in the conventional cell
Cell: a = 5.704 Å, b = 5.770 Å, c = 5.808 Å, α = 68.36 °, β = 61.95 °, γ = 60.58 °
Mg ×1; neighbours 6 O at 2.00–2.12 Å
Co ×2; neighbours 6 O at 1.91–2.36 Å
Co ×1; neighbours 6 O at 1.88–1.97 Å
Co ×1; neighbours 6 O at 1.95–2.33 Å
Ni ×1; neighbours 6 O at 1.84–2.25 Å
Ni ×1; neighbours 6 O at 1.94–2.20 Å
O ×2; neighbours 2 Ni at 1.84–1.94 Å, 2 Co at 1.88–1.91 Å
O ×2; neighbours 4 Co at 1.97–2.36 Å, 1 Mg at 2.09 Å, 1 Ni at 2.25 Å
O ×2; neighbours 2 Ni at 1.90–2.02 Å, 2 Co at 1.95–2.06 Å, 1 Mg at 2.00 Å
O ×2; neighbours 4 Co at 1.97–2.27 Å, 1 Mg at 2.12 Å, 1 Ni at 2.20 Å
Volume 144.6 Å³ per formula unit, formation energy -20.26 eV per formula unit